Isostructural Er5R2Bi, R = Ni, Pd and Pt, I4/mcm (No. 140) (computed, ±0.05 eV/atom)

- Er5Ni2Bi: a 7.615 Å, c 13.081 Å, R–Er distance 2.82 Å, energy of formation -0.531 eV/atom
- Er5Pd2Bi: a 7.749 Å, c 13.170 Å, R–Er distance 2.92 Å, energy of formation -0.779 eV/atom
- Er5Pt2Bi: a 7.743 Å, c 13.232 Å, R–Er distance 2.88 Å, energy of formation -0.993 eV/atom